## AlAO3 (P6_3/mmc), A = Cr, Mo and W (calculated, ±0.03 eV per atom)

compound,a (Å),c (Å),volume per formula unit (Å³),A–O distance (Å),formation energy (eV per formula unit)
AlCrO3,3.094,11.628,48.2,1.79,-12.83
AlMoO3,3.209,12.144,54.2,1.85,-10.32
AlWO3,3.220,12.116,54.4,1.86,-9.47


## GF3 (R-3c), G = Al, Ga and In (±0.7 kcal/mol per atom)

- AlF3: a 4.865 Å, c 12.418 Å, formation energy from the elements -362 kcal/mol
- GaF3: a 4.922 Å, c 13.017 Å, formation energy from the elements -271 kcal/mol
- InF3: a 5.320 Å, c 14.419 Å, formation energy from the elements -254 kcal/mol


## RF3 (R-3c), R = Co, Rh and Ir

compound: CoF3, RhF3, IrF3
a (Å): 4.933, 4.840, 4.926
c (Å): 13.230, 13.456, 13.638
formation energy from the elements (kcal/mol): −188, −152, −130


## X3AlN (Pm-3m), X = La, Ce, Pr, Sm, Dy, Er and Tm (±0.05 eV/atom)

| compound | a (Å) | X–N distance (Å) | formation energy (eV/atom) |
| --- | --- | --- | --- |
| La3AlN | 5.083 | 2.54 | -0.777 |
| Ce3AlN | 4.956 | 2.48 | -0.831 |
| Pr3AlN | 4.954 | 2.48 | -0.843 |
| Sm3AlN | 4.859 | 2.43 | -0.894 |
| Dy3AlN | 4.737 | 2.37 | -0.989 |
| Er3AlN | 4.689 | 2.34 | -1.010 |
| Tm3AlN | 4.665 | 2.33 | -1.013 |